Crystal structure (calculated, machine-learned potential, ±0.03 eV/atom)

CaCl2O4
Space group P-1 (No. 2), 14 atoms in the conventional cell
Cell: a = 4.535 Å, b = 8.088 Å, c = 8.456 Å, α = 107.05 °, β = 103.07 °, γ = 103.12 °
Ca ×2 at 0.8884 0.7434 0.0594; neighbours 3 O at 2.31–2.35 Å, 5 Cl at 2.72–3.47 Å
Cl ×2 at 0.3441 0.0464 0.6492; neighbours 1 O at 1.61 Å, 2 Ca at 3.10–3.47 Å
Cl ×2 at 0.2465 0.5844 0.8836; neighbours 3 Ca at 2.72–2.79 Å
O ×2 at 0.8486 0.0002 0.9915; neighbours 1 O at 1.35 Å, 2 Ca at 2.34 Å
O ×2 at 0.7220 0.7316 0.6345; neighbours 1 O at 1.21 Å
O ×2 at 0.2895 0.8518 0.3227; neighbours 1 Cl at 1.61 Å, 1 Ca at 2.31 Å
O ×2 at 0.7989 0.6411 0.5194; neighbours 1 O at 1.21 Å
Volume 137.1 Å³ per formula unit, formation energy -0.954 eV/atom